## Crystal structures (computed, machine-learned potential, ±0.05 eV/atom)

### HgC4NCl3
Space group P2_1 (No. 4), 36 atoms in the conventional cell
Cell: a = 7.308 Å, b = 12.787 Å, c = 8.335 Å, β = 111.70 °
Hg ×2 at 0.9031 0.4710 0.6175
Hg ×2 at 0.4790 0.4441 0.1125
C ×2 at 0.7236 0.7615 0.3776
C ×2 at 0.9041 0.9283 0.5192
C ×2 at 0.6480 0.6686 0.3086
C ×2 at 0.5837 0.5837 0.2433
C ×2 at 0.6296 0.1631 0.1594
C ×2 at 0.1713 0.0695 0.2145
C ×2 at 0.2876 0.1227 0.1429
C ×2 at 0.0900 0.1214 0.0573
N ×2 at 0.7982 0.8376 0.4447
N ×2 at 0.4663 0.1487 0.1504
Cl ×2 at 0.6158 0.3417 0.4386
Cl ×2 at 0.1067 0.6504 0.1101
Cl ×2 at 0.1601 0.3664 0.9471
Cl ×2 at 0.0327 0.8995 0.7396
Cl ×2 at 0.2686 0.5300 0.4990
Cl ×2 at 0.6250 0.3770 0.9044
Volume 180.9 Å³ per formula unit, formation energy 0.468 eV/atom

### ErPaO4
Space group P4/mmm (No. 123), 6 atoms in the conventional cell
Cell: a = 3.767 Å, c = 5.319 Å
Er ×1 at 0.0000 0.0000 0.0000
Pa ×1 at 0.5000 0.5000 0.5000
O ×4 at 0.5000 0.0000 0.7423
Volume 75.5 Å³ per formula unit, formation energy -4.089 eV/atom

### LuNiGe
Space group Pnma (No. 62), 12 atoms in the conventional cell
Cell: a = 6.697 Å, b = 4.158 Å, c = 7.164 Å
Lu ×4 at 0.5062 0.2500 0.7062
Ni ×4 at 0.8097 0.2500 0.4202
Ge ×4 at 0.2007 0.2500 0.4094
Volume 49.9 Å³ per formula unit, formation energy -0.889 eV/atom

### Li4MnF8
Space group I4/mmm (No. 139), 26 atoms in the conventional cell
Cell: a = 5.529 Å, c = 8.631 Å
Li ×8 at 0.7500 0.2500 0.2500
Mn ×2 at 0.0000 0.0000 0.0000
F ×4 at 0.0000 0.5000 0.2500
F ×4 at 0.0000 0.0000 0.2132
F ×8 at 0.7276 0.2724 0.5000
Volume 131.9 Å³ per formula unit, formation energy -2.832 eV/atom